Crystal structures (computed, machine-learned potential, ±0.03 eV/atom)

### Na6BaO4
Space group I-43m (No. 217), 88 atoms in the conventional cell
Cell: a = 11.336 Å
Ba ×8 at 0.3747 0.6253 0.6253; neighbours 4 O at 2.46–2.50 Å
Na ×24 at 0.6234 0.3766 0.9031; neighbours 4 O at 2.25–2.56 Å
Na ×24 at 0.1270 0.8730 0.6529; neighbours 4 O at 2.39–2.67 Å
O ×24 at 0.2398 0.7602 0.5147; neighbours 6 Na at 2.25–2.56 Å, 1 Ba at 2.50 Å
O ×2 at 0.5000 0.5000 0.5000; neighbours 4 Ba at 2.46 Å
O ×6 at 0.0000 0.0000 0.5000; neighbours 8 Na at 2.26–2.67 Å
Volume 182.1 Å³ per formula unit, formation energy -1.637 eV/atom

### Na4BaO3
Space group P1 (No. 1), 16 atoms in the conventional cell
Cell: a = 5.729 Å, b = 5.869 Å, c = 8.884 Å, α = 108.61 °, β = 94.81 °, γ = 92.59 °
Ba ×1 at 0.7278 0.1208 0.3016; neighbours 4 O at 2.53–2.62 Å
Ba ×1 at 0.2372 0.8665 0.6986; neighbours 4 O at 2.53–2.62 Å
Na ×1 at 0.2334 0.5158 0.9726; neighbours 4 O at 2.28–2.65 Å
Na ×1 at 0.1870 0.1227 0.0957; neighbours 3 O at 2.20–2.33 Å
Na ×1 at 0.2896 0.3224 0.5675; neighbours 3 O at 2.20–2.32 Å
Na ×1 at 0.7532 0.3030 0.6946; neighbours 4 O at 2.30–2.74 Å
Na ×1 at 0.2092 0.6810 0.3063; neighbours 4 O at 2.30–2.69 Å
Na ×1 at 0.7311 0.4699 0.0281; neighbours 4 O at 2.27–2.65 Å
Na ×1 at 0.7775 0.8622 0.9045; neighbours 3 O at 2.20–2.33 Å
Na ×1 at 0.6751 0.6648 0.4311; neighbours 3 O at 2.20–2.32 Å
O ×1 at 0.9808 0.1741 0.8726; neighbours 5 Na at 2.23–2.45 Å, 1 Ba at 2.58 Å
O ×1 at 0.4827 0.9936 0.5002; neighbours 4 Na at 2.21–2.46 Å, 2 Ba at 2.61 Å
O ×1 at 0.4829 0.3972 0.1971; neighbours 5 Na at 2.20–2.65 Å, 1 Ba at 2.53 Å
O ×1 at 0.4808 0.5884 0.8028; neighbours 5 Na at 2.20–2.65 Å, 1 Ba at 2.53 Å
O ×1 at 0.9835 0.4944 0.4987; neighbours 4 Na at 2.20–2.74 Å, 2 Ba at 2.62 Å
O ×1 at 0.9829 0.8116 0.1281; neighbours 5 Na at 2.23–2.45 Å, 1 Ba at 2.58 Å
Volume 140.6 Å³ per formula unit, formation energy -1.686 eV/atom

* * *

Polymorphs of NaBaMg14 (±2 kcal/mol)

a) P-6m2, 411.2 Å³ per formula unit, relative energy 0.7 kcal/mol; a = 6.711 Å, c = 10.543 Å
   Ba: 12 Mg at 3.36–3.40 Å
   Na: 12 Mg at 3.24–3.36 Å
   Mg: 8 to 12 Mg at 3.17–3.49 Å, 0 to 2 Na at 3.24–3.36 Å, 0 to 2 Ba at 3.36–3.40 Å

b) Amm2, 408.0 Å³ per formula unit, relative energy 0.0 kcal/mol; a = 10.695 Å, b = 6.427 Å, c = 11.870 Å
   Ba: 2 Na at 3.22 Å, 10 Mg at 3.35–3.50 Å
   Na: 2 Ba at 3.22 Å, 10 Mg at 3.27–3.48 Å
   Mg: 8 to 12 Mg at 3.12–3.49 Å, 0 to 2 Na at 3.27–3.48 Å, 0 to 2 Ba at 3.35–3.50 Å

* * *

Polymorphs of NaBa3 (±0.6 kcal/mol)

1) I4/mmm, 232.5 Å³ per formula unit, relative energy 0.7 kcal/mol; a = 5.958 Å, c = 13.100 Å
   Ba (0.000, 0.500, 0.250): 8 Ba at 4.21–4.43 Å, 4 Na at 4.43 Å
   Ba (0.500, 0.500, 0.000): 4 Na at 4.21 Å, 8 Ba at 4.43 Å
   Na (0.500, 0.500, 0.500): 12 Ba at 4.21–4.43 Å
2) Pm-3m, 234.0 Å³ per formula unit, relative energy 0.0 kcal/mol; a = 6.162 Å
   Ba (0.000, 0.500, 0.500): 8 Ba at 4.36 Å, 4 Na at 4.36 Å
   Na (0.000, 0.000, 0.000): 12 Ba at 4.36 Å

* * *

Crystal structures (±0.05 eV per atom)

### NaBa2Pb
Space group Pmm2 (No. 25), 4 atoms in the conventional cell
Cell: a = 4.403 Å, b = 6.016 Å, c = 6.012 Å
Ba ×1; neighbours 4 Pb at 3.73 Å, 4 Na at 3.73 Å, 6 Ba at 4.25–4.40 Å
Ba ×1; neighbours 4 Na at 3.72 Å, 4 Pb at 3.73 Å, 6 Ba at 4.25–4.40 Å
Na ×1; neighbours 8 Ba at 3.72 Å
Pb ×1; neighbours 8 Ba at 3.73 Å
Volume 159.3 Å³ per formula unit, formation energy -1.64 eV per formula unit

### Na2Ba3Sb4
Space group P2_1/c (No. 14), 36 atoms in the conventional cell
Cell: a = 9.139 Å, b = 8.156 Å, c = 19.259 Å, β = 118.20 °
Ba ×4; neighbours 7 Sb at 3.54–3.90 Å, 4 Na at 3.91–4.59 Å, 6 Ba at 4.22–5.24 Å
Ba ×4; neighbours 7 Sb at 3.53–3.93 Å, 4 Na at 3.97–4.52 Å, 7 Ba at 4.22–5.24 Å
Ba ×4; neighbours 6 Sb at 3.34–3.53 Å, 5 Na at 3.83–4.38 Å, 5 Ba at 4.32–4.87 Å
Na ×4; neighbours 5 Sb at 3.14–3.69 Å, 6 Ba at 3.83–4.13 Å, 1 Na at 3.84 Å
Na ×4; neighbours 6 Sb at 3.30–3.59 Å, 1 Na at 3.84 Å, 7 Ba at 4.14–4.59 Å
Sb ×4; neighbours 1 Sb at 2.87 Å, 3 Na at 3.14–3.59 Å, 4 Ba at 3.34–3.62 Å
Sb ×4; neighbours 1 Sb at 2.87 Å, 3 Na at 3.23–3.49 Å, 5 Ba at 3.53 Å
Sb ×4; neighbours 1 Sb at 2.95 Å, 2 Na at 3.38–3.69 Å, 6 Ba at 3.42–3.90 Å
Sb ×4; neighbours 1 Sb at 2.88 Å, 3 Na at 3.30–3.60 Å, 5 Ba at 3.38–3.93 Å
Volume 316.3 Å³ per formula unit, formation energy -8.82 eV per formula unit

### Na2BaSi4
Space group Ima2 (No. 46), 56 atoms in the conventional cell
Cell: a = 9.451 Å, b = 17.859 Å, c = 8.493 Å
Ba ×4; neighbours 12 Si at 3.23–3.96 Å, 6 Na at 4.04–4.30 Å, 4 Ba at 4.73 Å
Ba ×4; neighbours 10 Si at 3.37–3.99 Å, 6 Na at 3.59–4.07 Å, 4 Ba at 4.73–5.18 Å
Na ×4; neighbours 6 Si at 3.07–3.20 Å, 2 Na at 3.58 Å, 4 Ba at 4.07–4.27 Å
Na ×8; neighbours 6 Si at 2.87–3.16 Å, 3 Ba at 3.59–4.04 Å, 3 Na at 3.63–4.11 Å
Na ×4; neighbours 4 Si at 3.12–3.41 Å, 6 Na at 3.58–3.90 Å, 2 Ba at 4.30 Å
Si ×4; neighbours 3 Si at 2.39–2.43 Å, 2 Na at 3.16 Å, 4 Ba at 3.37–3.65 Å
Si ×8; neighbours 3 Si at 2.39–2.46 Å, 2 Na at 3.03–3.15 Å, 3 Ba at 3.40–3.96 Å
Si ×8; neighbours 3 Si at 2.39–2.44 Å, 4 Na at 3.01–3.31 Å, 2 Ba at 3.54–3.82 Å
Si ×4; neighbours 3 Si at 2.39–2.43 Å, 3 Na at 3.12–3.14 Å, 3 Ba at 3.42–3.99 Å
Si ×4; neighbours 3 Si at 2.40 Å, 2 Na at 3.07 Å, 3 Ba at 3.37–3.47 Å
Si ×4; neighbours 3 Si at 2.39 Å, 3 Na at 2.87–3.41 Å, 2 Ba at 3.23 Å
Volume 179.2 Å³ per formula unit, formation energy -1.37 eV per formula unit